Isostructural CeL, L = As, Sb and Bi, Fm-3m (No. 225) (calculated, from a machine-learned potential, ±1.2 kcal/mol per atom)

- CeAs: a 6.045 Å, formation energy -79 kcal/mol
- CeSb: a 6.388 Å, formation energy -64 kcal/mol
- CeBi: a 6.493 Å, formation energy -56 kcal/mol